# Crystal structure (computed, ±0.03 eV per atom)

### Na9Zn2Ta4Si6P3O36
Space group P1 (No. 1), 120 atoms in the conventional cell
Cell: a = 8.918 Å, b = 12.647 Å, c = 15.390 Å, α = 65.81 °, β = 73.36 °, γ = 89.92 °
Na: neighbours 6 to 8 O at 2.24–3.03 Å
Ta: neighbours 6 O at 1.86–2.15 Å
Zn: neighbours 5 to 6 O at 1.91–2.35 Å
Si: neighbours 4 O at 1.55–1.69 Å
P: neighbours 4 O at 1.48–1.60 Å
O: neighbours 0 to 1 Si at 1.55–1.69 Å, 0 to 1 Ta at 1.86–2.15 Å, 0 to 4 Na at 2.24–3.03 Å, 0 to 1 Zn at 1.91–2.35 Å, 0 to 1 P at 1.48–1.60 Å
Volume 751.9 Å³ per formula unit, formation energy -165.00 eV per formula unit

---

# Crystal structure (±0.03 eV/atom)

### Na12Zn5TaP9O36
Space group P3c1 (No. 158), 126 atoms in the conventional cell
Cell: a = 8.947 Å, c = 21.277 Å
Na ×6; neighbours 8 O at 2.40–3.04 Å
Na ×6; neighbours 6 O at 2.37–2.49 Å
Na ×6; neighbours 6 O at 2.26–2.68 Å
Na ×2; neighbours 6 O at 2.39–2.41 Å
Na ×2; neighbours 6 O at 2.29–2.53 Å
Na ×2; neighbours 6 O at 2.33–2.39 Å
Ta ×2; neighbours 6 O at 1.91–2.01 Å
Zn ×2; neighbours 6 O at 1.96–2.23 Å
Zn ×2; neighbours 6 O at 1.99–2.29 Å
Zn ×2; neighbours 6 O at 2.03–2.14 Å
Zn ×2; neighbours 6 O at 2.03–2.16 Å
Zn ×2; neighbours 6 O at 2.11 Å
P ×6; neighbours 4 O at 1.53–1.54 Å
P ×6; neighbours 4 O at 1.50–1.61 Å
P ×6; neighbours 4 O at 1.51–1.60 Å
O ×6; neighbours 1 P at 1.53 Å, 1 Zn at 1.96 Å, 2 Na at 2.26–2.98 Å
O ×6; neighbours 1 P at 1.53 Å, 1 Zn at 1.99 Å, 2 Na at 2.37–3.04 Å
O ×6; neighbours 1 P at 1.50 Å, 1 Zn at 2.03 Å, 1 Na at 2.46 Å
O ×6; neighbours 1 P at 1.61 Å, 1 Ta at 1.91 Å
O ×6; neighbours 1 P at 1.51 Å, 1 Zn at 2.03 Å, 1 Na at 2.49 Å
O ×6; neighbours 1 P at 1.52 Å, 1 Zn at 2.11 Å, 2 Na at 2.56–2.64 Å
O ×6; neighbours 1 P at 1.52 Å, 1 Zn at 2.23 Å, 3 Na at 2.41–2.48 Å
O ×6; neighbours 1 P at 1.52 Å, 1 Zn at 2.29 Å, 3 Na at 2.39–2.49 Å
O ×6; neighbours 1 P at 1.54 Å, 1 Zn at 2.14 Å, 3 Na at 2.29–2.52 Å
O ×6; neighbours 1 P at 1.60 Å, 1 Ta at 2.01 Å, 3 Na at 2.53–2.68 Å
O ×6; neighbours 1 P at 1.52 Å, 1 Zn at 2.16 Å, 3 Na at 2.39–2.49 Å
O ×6; neighbours 1 P at 1.54 Å, 1 Zn at 2.11 Å, 3 Na at 2.33–2.52 Å
Volume 737.5 Å³ per formula unit, formation energy -2.483 eV/atom